# KCo2H3Se2O10 polymorphs (calculated, from a machine-learned potential, ±3 kcal/mol)

A) Cm, 203.3 Å³ per formula unit, energy above the lowest 0.0 kcal/mol
   K: 8 O at 2.73–2.92 Å
   Co: 6 O at 2.00–2.20 Å
   H: 1 O at 0.97–1.03 Å
   Se: 4 O at 1.61–1.67 Å
   O: 0 to 1 Se at 1.61–1.67 Å, 0 to 2 Co at 2.00–2.20 Å, 0 to 1 K at 2.73–2.92 Å, 0 to 2 H at 0.97–1.03 Å
B) P1, 272.7 Å³ per formula unit, energy above the lowest 205.5 kcal/mol
   K: 8 O at 2.70–3.08 Å
   Co: 5 O at 1.99–2.16 Å
   H: 0 to 1 O at 1.01 Å
   Se: 3 O at 1.67–1.73 Å
   O: 0 to 1 O at 1.33 Å, 0 to 2 Co at 1.99–2.16 Å, 0 to 1 K at 2.70–3.08 Å, 0 to 1 Se at 1.67–1.73 Å, 0 to 1 H at 1.01 Å

# KCoH3C3O6 polymorphs (±2 kcal/mol)

a) C2/c, 161.1 Å³ per formula unit, energy above the lowest 0.0 kcal/mol
   K: 8 O at 2.72–2.82 Å
   Co: 6 O at 2.09 Å
   H: 1 C at 1.10 Å
   C: 1 H at 1.10 Å, 2 O at 1.25 Å
   O: 1 C at 1.25 Å, 1 Co at 2.09 Å, 1 to 2 K at 2.72–2.82 Å
b) P6_322, 178.0 Å³ per formula unit, energy above the lowest 0.2 kcal/mol
   K: 6 O at 2.79 Å
   Co: 6 O at 2.11 Å
   H: 1 C at 1.09 Å
   C: 1 H at 1.09 Å, 2 O at 1.26 Å
   O: 1 C at 1.26 Å, 1 Co at 2.11 Å, 1 K at 2.79 Å

# KCoO2 polymorphs (±3 kJ/mol)

1) Immm, 57.8 Å³ per formula unit, energy above the lowest 20.2 kJ/mol; a = 3.189 Å, b = 5.957 Å, c = 12.164 Å
   K (0.000, 0.000, 0.870): 8 O at 2.76–3.05 Å
   Co (0.000, 0.000, 0.605): 4 O at 1.86–1.88 Å, 1 Co at 2.55 Å
   O (0.500, 0.268, 0.000): 2 Co at 1.88 Å, 4 K at 2.76 Å
   O (0.000, 0.500, 0.817): 2 Co at 1.86 Å, 4 K at 2.77–3.05 Å

2) C2/m, 57.8 Å³ per formula unit, energy above the lowest 20.2 kJ/mol; a = 13.523 Å, b = 3.189 Å, c = 5.958 Å, β = 115.9 °
   K (0.130, 0.500, 0.129): 8 O at 2.75–3.05 Å
   Co (0.395, 0.500, 0.395): 4 O at 1.85–1.88 Å, 1 Co at 2.56 Å
   O (0.000, 0.000, 0.269): 2 Co at 1.88 Å, 4 K at 2.75 Å
   O (0.183, 0.500, 0.683): 2 Co at 1.85 Å, 4 K at 2.78–3.05 Å

3) P4/nmm, 56.8 Å³ per formula unit, energy above the lowest 0.0 kJ/mol; a = 3.793 Å, c = 7.893 Å; origin choice 2
   K (0.750, 0.750, 0.342): 9 O at 2.69–3.30 Å
   Co (0.750, 0.750, 0.908): 5 O at 1.73–2.03 Å
   O (0.750, 0.750, 0.688): 1 Co at 1.73 Å, 5 K at 2.69–2.73 Å
   O (0.750, 0.250, 0.000): 4 Co at 2.03 Å, 4 K at 3.30 Å

4) I-42d, 59.2 Å³ per formula unit, energy above the lowest 8.5 kJ/mol; a = 5.701 Å, c = 7.289 Å
   K (0.000, 0.000, 0.500): 8 O at 2.70–3.17 Å
   Co (0.500, 0.500, 0.500): 4 O at 1.85 Å
   O (0.250, 0.630, 0.375): 2 Co at 1.85 Å, 4 K at 2.70–3.17 Å

# KCrH18N6Cl4O8 polymorphs (±7 meV/atom)

1) R-3, 376.1 Å³ per formula unit, relative energy 0 meV/atom
   K: 6 O at 2.83 Å, 2 Cl at 3.23 Å
   Cr: 6 N at 2.07 Å
   H: 1 N at 1.02 Å
   N: 3 H at 1.02 Å, 1 Cr at 2.07 Å
   Cl: 0 to 4 O at 1.44 Å, 0 to 1 K at 3.23 Å
   O: 1 Cl at 1.44 Å, 0 to 1 K at 2.83 Å
2) R-3m, 373.6 Å³ per formula unit, relative energy 0 meV/atom
   K: 6 O at 2.81 Å, 2 Cl at 3.19 Å
   Cr: 6 N at 2.07 Å
   H: 1 N at 1.02 Å
   N: 3 H at 1.02 Å, 1 Cr at 2.07 Å
   Cl: 0 to 4 O at 1.43 Å, 0 to 1 K at 3.19 Å
   O: 1 Cl at 1.43 Å, 0 to 1 K at 2.81 Å

# KCrS2O8 polymorphs (±8 kJ/mol)

A) P-3c1, 153.8 Å³ per formula unit, relative energy 0.5 kJ/mol; a = 4.733 Å, c = 15.852 Å
   K (0.000, 0.000, 0.750): 12 O at 2.86–3.19 Å
   Cr (0.000, 0.000, 0.000): 6 O at 1.96 Å
   S (0.667, 0.333, 0.394): 4 O at 1.44–1.48 Å
   O (0.667, 0.333, 0.303): 1 S at 1.44 Å, 3 K at 2.86 Å
   O (0.058, 0.356, 0.074): 1 S at 1.48 Å, 1 Cr at 1.96 Å, 1 K at 3.19 Å

B) C2/m, 157.5 Å³ per formula unit, relative energy 0.0 kJ/mol; a = 7.990 Å, b = 5.114 Å, c = 7.744 Å, β = 95.5 °
   K (0.500, 0.500, 0.000): 10 O at 2.79–3.08 Å
   Cr (0.500, 0.500, 0.500): 6 O at 1.94–1.97 Å
   S (0.374, 0.000, 0.700): 4 O at 1.44–1.49 Å
   O (0.313, 0.000, 0.869): 1 S at 1.44 Å, 3 K at 2.79–3.08 Å
   O (0.481, 0.765, 0.682): 1 S at 1.49 Å, 1 Cr at 1.97 Å, 1 K at 2.80 Å
   O (0.242, 0.000, 0.554): 1 S at 1.47 Å, 1 Cr at 1.94 Å

# KCuCl3 polymorphs (±7 meV/atom)

A) P2_1, 119.8 Å³ per formula unit, energy above the lowest 21 meV/atom; a = 3.996 Å, b = 12.042 Å, c = 10.005 Å, β = 95.6 °
   K: 8 Cl at 3.05–3.32 Å
   Cu: 4 Cl at 2.22–2.35 Å
   Cl: 1 to 2 Cu at 2.22–2.35 Å, 2 to 3 K at 3.05–3.32 Å

B) P2_1/c, 116.1 Å³ per formula unit, energy above the lowest 0 meV/atom; a = 3.965 Å, b = 13.668 Å, c = 8.624 Å, β = 96.2 °
   K: 9 Cl at 3.06–3.64 Å
   Cu: 5 Cl at 2.25–2.85 Å
   Cl: 1 to 2 Cu at 2.25–2.85 Å, 2 to 4 K at 3.06–3.64 Å

C) Pm-3m, 108.7 Å³ per formula unit, energy above the lowest 58 meV/atom; a = 4.773 Å
   K: 12 Cl at 3.38 Å
   Cu: 6 Cl at 2.39 Å
   Cl: 2 Cu at 2.39 Å, 4 K at 3.38 Å